## Crystal structures of MgSm4Tm4O12 (computed, ±14 kJ/mol)

1) P1, 305.7 Å³ per formula unit, energy above the lowest 41.8 kJ/mol; a = 5.765 Å, b = 6.152 Å, c = 8.725 Å, α = 84.2 °, β = 84.2 °, γ = 85.7 °
   Sm: 5 to 7 O at 2.27–2.88 Å
   Tm: 5 to 6 O at 2.11–3.07 Å
   Mg: 4 O at 1.98–2.05 Å
   O: 1 to 2 Tm at 2.11–3.07 Å, 1 to 3 Sm at 2.27–2.88 Å, 0 to 1 Mg at 1.98–2.05 Å

2) Pm, 295.9 Å³ per formula unit, energy above the lowest 0.0 kJ/mol; a = 5.656 Å, b = 8.374 Å, c = 6.248 Å, β = 90.3 °
   Sm: 8 O at 2.27–3.17 Å
   Tm: 6 O at 2.14–2.40 Å
   Mg: 4 O at 1.85–1.98 Å
   O: 2 Tm at 2.14–2.40 Å, 2 to 3 Sm at 2.27–3.17 Å, 0 to 1 Mg at 1.85–1.98 Å

* * *

## Relaxed crystal structure (±0.05 eV/atom)

### Sm3Tm
Space group P6_3/mmc (No. 194), 8 atoms in the conventional cell
Cell: a = 7.161 Å, c = 5.727 Å
Sm ×6 at 0.1681 0.3361 0.2500; neighbours 4 Tm at 3.52–3.58 Å, 8 Sm at 3.54–3.61 Å
Tm ×2 at 0.3333 0.6667 0.7500; neighbours 12 Sm at 3.52–3.58 Å
Volume 127.2 Å³ per formula unit, formation energy 0.006 eV/atom
Same arrangement of atoms: Re3Sn, K3Mg, Ni3Hg, LiDy3

* * *

## Relaxed crystal structure (±0.03 eV/atom)

### LiSm4Tm4O12
Space group P1 (No. 1), 21 atoms in the conventional cell
Cell: a = 5.746 Å, b = 6.033 Å, c = 8.328 Å, α = 90.36 °, β = 91.88 °, γ = 90.63 °
Li ×1 at 0.6444 0.6340 0.0624; neighbours 4 O at 1.85–1.99 Å
Sm ×1 at 0.0107 0.9429 0.2325; neighbours 7 O at 2.26–3.04 Å
Sm ×1 at 0.5096 0.5588 0.7269; neighbours 8 O at 2.30–3.19 Å
Sm ×1 at 0.4636 0.4176 0.2799; neighbours 8 O at 2.35–3.18 Å
Sm ×1 at 0.9929 0.0467 0.7385; neighbours 8 O at 2.26–3.11 Å
Tm ×1 at 0.5034 0.0366 0.9912; neighbours 6 O at 2.18–2.31 Å
Tm ×1 at 0.4974 0.9868 0.4953; neighbours 6 O at 2.18–2.28 Å
Tm ×1 at 0.0368 0.5023 0.9897; neighbours 6 O at 2.16–2.37 Å
Tm ×1 at 0.9874 0.4904 0.4923; neighbours 6 O at 2.17–2.29 Å
O ×1 at 0.3680 0.9376 0.7492; neighbours 2 Tm at 2.21–2.28 Å, 2 Sm at 2.26–2.44 Å
O ×1 at 0.7971 0.7853 0.5829; neighbours 2 Tm at 2.22 Å, 2 Sm at 2.30–2.48 Å
O ×1 at 0.8257 0.8327 0.9456; neighbours 1 Li at 1.88 Å, 2 Tm at 2.28–2.37 Å, 3 Sm at 2.38–3.00 Å
O ×1 at 0.3114 0.6715 0.4624; neighbours 2 Tm at 2.17 Å, 3 Sm at 2.35–3.04 Å
O ×1 at 0.3331 0.7074 0.0704; neighbours 1 Li at 1.85 Å, 2 Tm at 2.18–2.31 Å, 3 Sm at 2.58–3.19 Å
O ×1 at 0.8733 0.5721 0.2382; neighbours 1 Li at 1.98 Å, 2 Tm at 2.25–2.34 Å, 2 Sm at 2.37–2.56 Å
O ×1 at 0.1360 0.4219 0.7451; neighbours 2 Tm at 2.19–2.29 Å, 2 Sm at 2.30–2.40 Å
O ×1 at 0.6781 0.3560 0.9354; neighbours 1 Li at 1.99 Å, 2 Tm at 2.22–2.26 Å, 3 Sm at 2.32–3.18 Å
O ×1 at 0.6850 0.2945 0.5710; neighbours 2 Tm at 2.21 Å, 3 Sm at 2.31–2.81 Å
O ×1 at 0.1865 0.1937 0.0681; neighbours 2 Tm at 2.16–2.18 Å, 3 Sm at 2.29–3.05 Å
O ×1 at 0.1688 0.1674 0.4357; neighbours 2 Tm at 2.23–2.27 Å, 3 Sm at 2.32–2.84 Å
O ×1 at 0.6368 0.0479 0.2501; neighbours 2 Tm at 2.25–2.26 Å, 2 Sm at 2.26–2.47 Å
Volume 288.5 Å³ per formula unit, formation energy -3.570 eV/atom

* * *

## Crystal structures of LiSm4Tm4O12 (±3 kcal/mol)

A) P1, 287.4 Å³ per formula unit, energy above the lowest 0.0 kcal/mol; a = 5.688 Å, b = 6.069 Å, c = 8.329 Å, α = 88.9 °, β = 89.6 °, γ = 89.3 °
   Li: 4 O at 1.84–2.03 Å
   Sm: 7 to 8 O at 2.27–3.09 Å
   Tm: 6 O at 2.14–2.36 Å
   O: 0 to 1 Li at 1.84–2.03 Å, 2 Tm at 2.14–2.36 Å, 2 to 3 Sm at 2.27–3.09 Å

B) P1, 288.5 Å³ per formula unit, energy above the lowest 4.2 kcal/mol; a = 5.746 Å, b = 6.033 Å, c = 8.328 Å, α = 90.4 °, β = 91.9 °, γ = 90.6 °
   Li: 4 O at 1.85–1.99 Å
   Sm: 7 to 8 O at 2.26–3.19 Å
   Tm: 6 O at 2.16–2.37 Å
   O: 2 Tm at 2.16–2.37 Å, 2 to 3 Sm at 2.26–3.19 Å, 0 to 1 Li at 1.85–1.99 Å

C) Pm, 288.2 Å³ per formula unit, energy above the lowest 0.3 kcal/mol; a = 5.619 Å, b = 8.394 Å, c = 6.112 Å, β = 90.6 °
   Li: 4 O at 1.76–1.95 Å
   Sm: 8 O at 2.27–3.16 Å
   Tm: 6 O at 2.16–2.37 Å
   O: 2 Tm at 2.16–2.37 Å, 2 to 3 Sm at 2.27–3.16 Å, 0 to 1 Li at 1.76–1.95 Å